# Relaxed crystal structure (computed, machine-learned potential, ±0.7 kcal/mol per atom)

### Fe2O2F5
Space group Imma (No. 74), 36 atoms in the conventional cell
Cell: a = 7.484 Å, b = 11.297 Å, c = 5.017 Å
Fe ×4 at 0.0000 0.5000 0.5000; neighbours 4 F at 1.93 Å, 2 O at 2.07 Å
Fe ×4 at 0.7500 0.7500 0.7500; neighbours 6 F at 1.93–1.97 Å
O ×8 at 0.0000 0.4625 0.9044; neighbours 1 O at 1.28 Å, 1 Fe at 2.07 Å
F ×16 at 0.1765 0.3758 0.4846; neighbours 2 Fe at 1.93 Å
F ×4 at 0.0000 0.2500 0.1285; neighbours 2 Fe at 1.97 Å
Volume 106.0 Å³ per formula unit, formation energy -392 kcal/mol